Tb2CuIn3 polymorphs (calculated, from a machine-learned potential, ±0.9 kcal/mol)

a) P3m1, 138.7 Å³ per formula unit, relative energy 0.0 kcal/mol; a = 4.662 Å, c = 7.368 Å
   Tb (0.333, 0.667, 0.727): 3 Cu at 3.01 Å, 9 In at 3.11–3.58 Å, 8 Tb at 3.42–4.66 Å
   Tb (0.333, 0.667, 0.262): 9 In at 3.12–3.60 Å, 3 Cu at 3.39 Å, 8 Tb at 3.42–4.66 Å
   In (0.667, 0.333, 0.482): 3 Cu at 2.73 Å, 6 Tb at 3.14–3.24 Å, 1 In at 3.20 Å
   In (0.667, 0.333, 0.048): 4 In at 2.81–3.20 Å, 6 Tb at 3.12–3.58 Å
   In (0.000, 0.000, 0.939): 3 In at 2.81 Å, 1 Cu at 2.92 Å, 6 Tb at 3.11–3.60 Å
   Cu (0.000, 0.000, 0.543): 4 In at 2.73–2.92 Å, 6 Tb at 3.01–3.39 Å
b) Pmm2, 137.2 Å³ per formula unit, relative energy 0.8 kcal/mol; a = 3.567 Å, b = 4.703 Å, c = 8.179 Å
   Tb (0.500, 0.000, 0.011): 2 Cu at 3.15 Å, 10 In at 3.26–3.46 Å, 8 Tb at 3.57–4.84 Å
   Tb (0.500, 0.500, 0.494): 8 In at 3.11–3.32 Å, 4 Cu at 3.25 Å, 8 Tb at 3.57–4.84 Å
   In (0.000, 0.500, 0.837): 3 In at 2.81 Å, 6 Tb at 3.28–3.32 Å
   In (0.000, 0.500, 0.182): 2 Cu at 2.64 Å, 1 In at 2.82 Å, 6 Tb at 3.11–3.26 Å
   In (0.000, 0.000, 0.648): 1 Cu at 2.62 Å, 2 In at 2.81 Å, 6 Tb at 3.21–3.46 Å
   Cu (0.000, 0.000, 0.328): 3 In at 2.62–2.64 Å, 6 Tb at 3.15–3.25 Å


Crystal structure (±1.2 kcal/mol per atom)

### TbCoIn5
Space group P4/mmm (No. 123), 7 atoms in the conventional cell
Cell: a = 4.300 Å, c = 8.816 Å
Tb ×1 at 0.5000 0.5000 0.0000
In ×1 at 0.0000 0.0000 0.5000
In ×4 at 0.0000 0.5000 0.7355
Co ×1 at 0.5000 0.5000 0.5000
Volume 163.0 Å³ per formula unit, formation energy -9 kcal/mol


Tb2Ni2In polymorphs (±3 kJ/mol)

a) P4/mbm, 98.8 Å³ per formula unit, energy above the lowest 5.4 kJ/mol
   Tb: 6 Ni at 2.80–2.87 Å, 4 In at 3.27 Å, 7 Tb at 3.64–3.84 Å
   In: 4 Ni at 2.93 Å, 8 Tb at 3.27 Å
   Ni: 1 Ni at 2.52 Å, 6 Tb at 2.80–2.87 Å, 2 In at 2.93 Å

b) Cmmm, 100.9 Å³ per formula unit, energy above the lowest 0.0 kJ/mol
   Tb: 6 Ni at 2.81–2.96 Å, 4 In at 3.30 Å, 7 Tb at 3.64–3.93 Å
   In: 2 Ni at 2.78 Å, 8 Tb at 3.30 Å
   Ni: 2 Ni at 2.46 Å, 1 In at 2.78 Å, 6 Tb at 2.81–2.96 Å


Crystal structures (±1.2 kcal/mol per atom)

### Tb3InC
Space group Immm (No. 71), 10 atoms in the conventional cell
Cell: a = 4.769 Å, b = 4.914 Å, c = 10.303 Å
Tb ×4 at 0.5000 0.0000 0.7294; neighbours 1 C at 2.36 Å, 4 In at 3.36–3.72 Å, 11 Tb at 3.41–4.77 Å
Tb ×2 at 0.0000 0.0000 0.0000; neighbours 2 C at 2.46 Å, 10 Tb at 3.41–4.77 Å, 4 In at 3.42 Å
In ×2 at 0.0000 0.0000 0.5000; neighbours 2 C at 2.38 Å, 12 Tb at 3.36–3.72 Å
C ×2 at 0.5000 0.0000 0.5000; neighbours 4 Tb at 2.36–2.46 Å, 2 In at 2.38 Å
Volume 120.7 Å³ per formula unit, formation energy -9 kcal/mol

### RbMg16Al12
Space group R3m (No. 160), 87 atoms in the conventional cell
Cell: a = 15.069 Å, c = 9.117 Å
Rb ×3 at 0.3333 0.6667 0.0389; neighbours 7 Mg at 3.12–3.55 Å, 9 Al at 3.33–3.39 Å
Mg ×9 at 0.1148 0.8852 0.8832; neighbours 5 Mg at 3.06–3.44 Å, 6 Al at 3.06–3.12 Å
Mg ×9 at 0.4432 0.5568 0.1733; neighbours 3 Al at 2.80–3.04 Å, 7 Mg at 3.10–3.44 Å, 1 Rb at 3.12 Å
Mg ×9 at 0.5333 0.4667 0.7800; neighbours 5 Al at 2.95–3.14 Å, 7 Mg at 3.06–3.26 Å, 1 Rb at 3.55 Å
Mg ×18 at 0.3686 0.3429 0.0261; neighbours 5 Al at 2.89–3.23 Å, 7 Mg at 3.09–3.17 Å
Mg ×3 at 0.6667 0.3333 0.3295; neighbours 12 Al at 3.16–3.27 Å, 3 Mg at 3.17 Å, 1 Rb at 3.43 Å
Al ×9 at 0.6042 0.3958 0.0319; neighbours 3 Al at 2.66–2.82 Å, 8 Mg at 2.95–3.23 Å, 1 Rb at 3.39 Å
Al ×18 at 0.3366 0.4813 0.8439; neighbours 3 Al at 2.74–2.89 Å, 6 Mg at 2.89–3.27 Å, 1 Rb at 3.33 Å
Al ×9 at 0.2119 0.4238 0.6026; neighbours 3 Al at 2.66–2.74 Å, 8 Mg at 2.80–3.22 Å
Volume 597.6 Å³ per formula unit, formation energy 12 kcal/mol

### Na3Sm7Cl24
Space group P-6 (No. 174), 34 atoms in the conventional cell
Cell: a = 7.432 Å, c = 16.596 Å
Na ×1 at 0.3333 0.6667 0.5000; neighbours 9 Cl at 2.95–3.02 Å
Na ×2 at 0.0000 0.0000 0.3247; neighbours 6 Cl at 2.74–2.93 Å
Sm ×2 at 0.3333 0.6667 0.7490; neighbours 9 Cl at 2.78–2.95 Å
Sm ×1 at 0.3333 0.6667 0.0000; neighbours 9 Cl at 2.83–2.95 Å
Sm ×2 at 0.6667 0.3333 0.8769; neighbours 9 Cl at 2.82–2.93 Å
Sm ×2 at 0.6667 0.3333 0.3801; neighbours 9 Cl at 2.77–2.95 Å
Cl ×6 at 0.3046 0.9124 0.8759; neighbours 3 Sm at 2.83–2.93 Å
Cl ×6 at 0.3074 0.9191 0.3686; neighbours 2 Na at 2.74–2.95 Å, 2 Sm at 2.78–2.90 Å
Cl ×6 at 0.3896 0.3014 0.7531; neighbours 3 Sm at 2.83–2.95 Å, 1 Na at 2.93 Å
Cl ×3 at 0.3903 0.3019 0.0000; neighbours 3 Sm at 2.82–2.95 Å
Cl ×3 at 0.3888 0.2915 0.5000; neighbours 2 Sm at 2.77 Å, 1 Na at 3.02 Å
Volume 793.9 Å³ per formula unit, formation energy -2003 kcal/mol

### Na3YSi2O7
Space group P6_3 (No. 173), 78 atoms in the conventional cell
Cell: a = 9.378 Å, c = 13.706 Å
Na ×2 at 0.6667 0.3333 0.7511; neighbours 6 O at 2.48 Å
Na ×2 at 0.0000 0.0000 0.5005; neighbours 6 O at 2.54 Å
Na ×2 at 0.6667 0.3333 0.2684; neighbours 6 O at 2.27–2.95 Å
Na ×6 at 0.6827 0.6697 0.5879; neighbours 4 O at 2.27–2.49 Å
Na ×6 at 0.3156 0.3302 0.4121; neighbours 4 O at 2.27–2.44 Å
Y ×2 at 0.3333 0.6667 0.0213; neighbours 6 O at 2.23 Å
Y ×2 at 0.6667 0.3333 0.9815; neighbours 6 O at 2.23–2.26 Å
Y ×2 at 0.0000 0.0000 0.2503; neighbours 6 O at 2.28 Å
Si ×6 at 0.6725 0.6541 0.1408; neighbours 4 O at 1.61–1.67 Å
Si ×6 at 0.3276 0.3464 0.8591; neighbours 4 O at 1.61–1.67 Å
O ×6 at 0.3926 0.8769 0.1226; neighbours 1 Si at 1.61 Å, 1 Y at 2.24 Å, 2 Na at 2.32–2.49 Å
O ×6 at 0.6083 0.1235 0.8782; neighbours 1 Si at 1.61 Å, 1 Y at 2.26 Å, 2 Na at 2.32–2.48 Å
O ×6 at 0.7299 0.5578 0.4339; neighbours 1 Si at 1.62 Å, 1 Y at 2.23 Å, 3 Na at 2.34–2.95 Å
O ×6 at 0.2688 0.4373 0.5636; neighbours 1 Si at 1.62 Å, 1 Y at 2.23 Å, 2 Na at 2.32–2.44 Å
O ×6 at 0.8005 0.8494 0.3617; neighbours 1 Si at 1.62 Å, 2 Na at 2.27–2.54 Å, 1 Y at 2.28 Å
O ×6 at 0.2011 0.1493 0.6396; neighbours 1 Si at 1.62 Å, 2 Na at 2.27–2.55 Å, 1 Y at 2.28 Å
O ×6 at 0.6861 0.5832 0.2498; neighbours 2 Si at 1.67 Å, 1 Na at 2.27 Å
Volume 174.0 Å³ per formula unit, formation energy -908 kcal/mol
Same arrangement of atoms: Na3TmSi2O7


Crystal structure (±3 kJ/mol per atom)

BaTbInWO6
Space group F-43m (No. 216), 40 atoms in the conventional cell
Cell: a = 8.368 Å
Ba ×4 at 0.2500 0.2500 0.2500
Tb ×4 at 0.0000 0.5000 0.0000
In ×4 at 0.7500 0.7500 0.7500
W ×4 at 0.0000 0.0000 0.0000
O ×24 at 0.7701 0.0000 0.0000
Volume 146.5 Å³ per formula unit, formation energy -2612 kJ/mol
Same arrangement of atoms: SrEuYFeO6, SrCaTbFeO6, BaSrCrBiO6, KCaGdSeO6


Crystal structures (±0.05 eV per atom)

K3Tb
Space group Cmcm (No. 63), 16 atoms in the conventional cell
Cell: a = 13.084 Å, b = 11.300 Å, c = 6.044 Å
K ×8 at 0.7390 0.1259 0.7500
K ×4 at 0.0000 0.3256 0.7500
Tb ×4 at 0.0000 0.0653 0.2500
Volume 223.4 Å³ per formula unit, formation energy 1.61 eV per formula unit

LiFeF3
Space group Pca2_1 (No. 29), 40 atoms in the conventional cell
Cell: a = 8.980 Å, b = 9.771 Å, c = 5.635 Å
Li ×4 at 0.3311 0.9557 0.0484
Li ×4 at 0.8317 0.4546 0.4485
Fe ×4 at 0.0336 0.7503 0.2526
Fe ×4 at 0.8424 0.7487 0.7505
F ×4 at 0.8327 0.8507 0.0939
F ×4 at 0.9950 0.8527 0.5637
F ×4 at 0.3161 0.8993 0.7359
F ×4 at 0.1598 0.3533 0.9120
F ×4 at 0.0065 0.3503 0.4337
F ×4 at 0.6834 0.3996 0.2608
Volume 61.8 Å³ per formula unit, formation energy −13.45 eV per formula unit


K3TbF6 polymorphs (±6 kJ/mol)

a) P2_1/c, 184.9 Å³ per formula unit, energy above the lowest 0.0 kJ/mol
   K: 6 F at 2.55–2.63 Å
   K: 7 F at 2.62–3.11 Å
   Tb: 6 F at 2.19 Å
   F: 1 Tb at 2.20 Å, 3 K at 2.63–2.82 Å
   F: 1 Tb at 2.20 Å, 3 K at 2.62–2.66 Å
   F: 1 Tb at 2.19 Å, 4 K at 2.55–3.11 Å
b) I4/mmm, 224.5 Å³ per formula unit, energy above the lowest 134.2 kJ/mol
   K: 4 F at 2.65 Å
   K: 2 F at 2.38 Å
   Tb: 6 F at 2.18–2.20 Å
   F: 1 Tb at 2.18 Å, 2 K at 2.65 Å
   F: 1 Tb at 2.20 Å, 1 K at 2.38 Å


Crystal structures (±5 kJ/mol per atom)

K3Tb
Space group I4/mmm (No. 139), 8 atoms in the conventional cell
Cell: a = 5.939 Å, c = 12.552 Å
K ×4 at 0.0000 0.5000 0.2500
K ×2 at 0.0000 0.0000 0.5000
Tb ×2 at 0.0000 0.0000 0.0000
Volume 221.4 Å³ per formula unit, formation energy 219 kJ/mol

RbFeO2
Space group Fd-3m (No. 227), 32 atoms in the conventional cell, origin choice 2
Cell: a = 8.449 Å
Rb ×8 at 0.8750 0.8750 0.8750
Fe ×8 at 0.6250 0.1250 0.1250
O ×16 at 0.5000 0.0000 0.0000
Volume 75.4 Å³ per formula unit, formation energy -652 kJ/mol

NdRh3Si2
Space group P6/mmm (No. 191), 6 atoms in the conventional cell
Cell: a = 5.528 Å, c = 3.630 Å
Nd ×1 at 0.0000 0.0000 0.0000
Si ×2 at 0.6667 0.3333 0.0000
Rh ×3 at 0.5000 0.0000 0.5000
Volume 96.1 Å³ per formula unit, formation energy -590 kJ/mol

CaCu3Fe2Sb2O12
Space group Pn-3 (No. 201), 40 atoms in the conventional cell, origin choice 2
Cell: a = 7.465 Å
Ca ×2 at 0.2500 0.2500 0.2500
Fe ×4 at 0.5000 0.0000 0.0000
Cu ×6 at 0.7500 0.2500 0.7500
Sb ×4 at 0.0000 0.5000 0.5000
O ×24 at 0.4451 0.7477 0.9263
Volume 208.0 Å³ per formula unit, formation energy -3195 kJ/mol

Mg14SnBi
Space group Amm2 (No. 38), 32 atoms in the conventional cell
Cell: a = 10.354 Å, b = 6.566 Å, c = 10.941 Å
Mg ×2 at 0.5000 0.5000 0.8371
Mg ×2 at 0.5000 0.0000 0.8375
Mg ×4 at 0.0000 0.2505 0.5825
Mg ×4 at 0.5000 0.2512 0.5869
Mg ×8 at 0.2527 0.2470 0.4172
Mg ×4 at 0.2498 0.5000 0.6652
Mg ×4 at 0.2550 0.0000 0.6637
Sn ×2 at 0.0000 0.5000 0.8314
Bi ×2 at 0.0000 0.0000 0.8290
Volume 371.9 Å³ per formula unit, formation energy -42 kJ/mol

MgY5
Space group P-62m (No. 189), 6 atoms in the conventional cell
Cell: a = 6.182 Å, c = 5.600 Å
Y ×3 at 0.6771 0.0000 0.0000
Y ×2 at 0.6667 0.3333 0.5000
Mg ×1 at 0.0000 0.0000 0.5000
Volume 185.3 Å³ per formula unit, formation energy 19 kJ/mol

MgTm4Rh
Space group F-43m (No. 216), 96 atoms in the conventional cell
Cell: a = 13.470 Å
Tm ×16 at 0.8467 0.8467 0.3467
Tm ×24 at 0.1878 0.0000 0.0000
Tm ×24 at 0.0637 0.7500 0.2500
Mg ×16 at 0.5798 0.5798 0.5798
Rh ×16 at 0.6413 0.6413 0.1413
Volume 152.7 Å³ per formula unit, formation energy -225 kJ/mol

Er6FeSb2
Space group P-62m (No. 189), 9 atoms in the conventional cell
Cell: a = 8.021 Å, c = 4.101 Å
Er ×3 at 0.2368 0.0000 0.0000
Er ×3 at 0.6010 0.0000 0.5000
Fe ×1 at 0.0000 0.0000 0.5000
Sb ×2 at 0.3333 0.6667 0.0000
Volume 228.5 Å³ per formula unit, formation energy -577 kJ/mol


LaTb3 polymorphs (±7 meV/atom)

1) I4/mmm, 130.1 Å³ per formula unit, energy above the lowest 14 meV/atom
   La: 12 Tb at 3.58 Å, 4 La at 5.08 Å
   Tb: 8 Tb at 3.58 Å, 4 La at 3.58 Å
   Tb: 8 Tb at 3.58 Å, 4 La at 3.59 Å
2) P6_3/mmc, 132.2 Å³ per formula unit, energy above the lowest 0 meV/atom
   La: 12 Tb at 3.59–3.63 Å, 6 La at 5.09 Å
   Tb: 8 Tb at 3.55–3.69 Å, 4 La at 3.59–3.63 Å


Crystal structures (±1.2 kcal/mol per atom)

LiTb3
Space group Pm-3m (No. 221), 4 atoms in the conventional cell
Cell: a = 4.873 Å
Li ×1 at 0.0000 0.0000 0.0000; neighbours 12 Tb at 3.45 Å
Tb ×3 at 0.0000 0.5000 0.5000; neighbours 8 Tb at 3.45 Å, 4 Li at 3.45 Å
Volume 115.7 Å³ per formula unit, formation energy 18 kcal/mol
Same arrangement of atoms: CuTl3, Ni3Zn, Gd3Y, NaBa3

MgDy4Co
Space group F-43m (No. 216), 96 atoms in the conventional cell
Cell: a = 13.469 Å
Dy ×24 at 0.1870 0.0000 0.0000; neighbours 2 Co at 2.74 Å, 2 Mg at 3.49 Å, 10 Dy at 3.56–3.64 Å
Dy ×24 at 0.0623 0.7500 0.2500; neighbours 2 Mg at 3.26 Å, 2 Co at 3.44 Å, 10 Dy at 3.44–3.57 Å
Dy ×16 at 0.3444 0.8444 0.8444; neighbours 3 Co at 2.77 Å, 9 Dy at 3.44–3.64 Å, 3 Mg at 3.48 Å
Mg ×16 at 0.0794 0.0794 0.5794; neighbours 3 Mg at 3.02 Å, 9 Dy at 3.26–3.49 Å
Co ×16 at 0.1399 0.1399 0.1399; neighbours 9 Dy at 2.74–3.44 Å
Volume 152.7 Å³ per formula unit, formation energy -20 kcal/mol
Same arrangement of atoms: Tm4NiCd, Ce4IrCd, MgSm4Rh, Tb4PtCd

FeN2
Space group Pnnm (No. 58), 6 atoms in the conventional cell
Cell: a = 3.853 Å, b = 4.614 Å, c = 2.589 Å
Fe ×2 at 0.0000 0.0000 0.0000; neighbours 6 N at 1.94–1.98 Å, 2 Fe at 2.59 Å
N ×4 at 0.8708 0.4063 0.0000; neighbours 1 N at 1.32 Å, 3 Fe at 1.94–1.98 Å
Volume 23.0 Å³ per formula unit, formation energy 23 kcal/mol